Relaxed crystal structure (calculated, ±0.05 eV/atom)

### OsTl3
Space group C2/m (No. 12), 16 atoms in the conventional cell
Cell: a = 7.792 Å, b = 7.274 Å, c = 7.543 Å, β = 110.13 °
Tl ×4 at 0.7503 0.5000 0.9706; neighbours 1 Os at 2.77 Å, 6 Tl at 3.29–3.49 Å
Tl ×8 at 0.9118 0.2477 0.6925; neighbours 3 Os at 2.67–3.01 Å, 6 Tl at 3.12–3.61 Å
Os ×4 at 0.8547 0.5000 0.3607; neighbours 1 Os at 2.50 Å, 7 Tl at 2.67–3.01 Å
Volume 100.4 Å³ per formula unit, formation energy 0.463 eV/atom